Relaxed crystal structure (computed, ±0.03 eV per atom)

Li2SnV3O8
Space group P1 (No. 1), 28 atoms in the conventional cell
Cell: a = 5.836 Å, b = 5.897 Å, c = 8.343 Å, α = 91.49 °, β = 90.25 °, γ = 90.36 °
Li ×1 at 0.9965 0.7454 0.1229; neighbours 4 O at 1.90–1.93 Å
Li ×1 at 0.4958 0.2637 0.6125; neighbours 4 O at 1.89–1.93 Å
Li ×1 at 0.0031 0.0025 0.5096; neighbours 6 O at 2.02–2.21 Å
Li ×1 at 0.5017 0.4871 0.0026; neighbours 6 O at 1.98–2.15 Å
V ×1 at 0.0012 0.4905 0.4963; neighbours 6 O at 1.90–2.10 Å, 2 V at 2.77–2.81 Å
V ×1 at 0.4936 0.9666 0.9770; neighbours 6 O at 1.86–2.19 Å, 2 V at 2.40–2.51 Å
V ×1 at 0.7206 0.7598 0.7643; neighbours 6 O at 1.86–2.14 Å, 2 V at 2.51–2.56 Å
V ×1 at 0.7756 0.2392 0.2578; neighbours 6 O at 1.76–2.09 Å, 2 V at 2.73–2.77 Å
V ×1 at 0.2828 0.7647 0.7700; neighbours 6 O at 1.86–2.17 Å, 2 V at 2.40–2.56 Å
V ×1 at 0.2427 0.2503 0.2559; neighbours 6 O at 1.88–2.09 Å, 2 V at 2.73–2.81 Å
Sn ×1 at 0.9968 0.2544 0.8783; neighbours 4 O at 1.94–1.96 Å
Sn ×1 at 0.5011 0.7455 0.3793; neighbours 4 O at 1.94–1.97 Å
O ×1 at 0.9931 0.4824 0.2542; neighbours 3 V at 1.91–2.02 Å, 1 Li at 1.92 Å
O ×1 at 0.5092 0.0066 0.7449; neighbours 1 Li at 1.90 Å, 3 V at 1.92–1.96 Å
O ×1 at 0.9994 0.5262 0.7475; neighbours 1 Sn at 1.96 Å, 3 V at 2.10–2.17 Å
O ×1 at 0.5036 0.0093 0.2384; neighbours 1 Sn at 1.97 Å, 3 V at 2.08–2.19 Å
O ×1 at 0.7593 0.2681 0.4795; neighbours 2 V at 1.86–1.92 Å, 2 Li at 1.90–2.14 Å
O ×1 at 0.2635 0.7489 0.9923; neighbours 2 V at 1.86 Å, 2 Li at 1.91–2.09 Å
O ×1 at 0.2307 0.2628 0.4817; neighbours 2 V at 1.88–1.90 Å, 2 Li at 1.89–2.04 Å
O ×1 at 0.7358 0.7616 0.9866; neighbours 2 V at 1.86 Å, 2 Li at 1.90–2.12 Å
O ×1 at 0.9859 0.0263 0.2454; neighbours 2 V at 1.76–1.99 Å, 2 Li at 1.93–2.21 Å
O ×1 at 0.4980 0.5330 0.7480; neighbours 2 V at 1.86 Å, 2 Li at 1.93–2.15 Å
O ×1 at 0.0044 0.9723 0.7503; neighbours 1 Sn at 1.95 Å, 1 Li at 2.02 Å, 2 V at 2.05–2.08 Å
O ×1 at 0.5051 0.4695 0.2436; neighbours 1 Sn at 1.96 Å, 2 V at 2.00–2.09 Å, 1 Li at 2.02 Å
O ×1 at 0.7692 0.7473 0.5186; neighbours 1 Sn at 1.94 Å, 1 Li at 2.03 Å, 2 V at 2.04–2.07 Å
O ×1 at 0.2706 0.2308 0.0116; neighbours 1 Sn at 1.95 Å, 1 Li at 2.02 Å, 2 V at 2.05 Å
O ×1 at 0.2339 0.7474 0.5178; neighbours 1 Sn at 1.94 Å, 1 Li at 2.03 Å, 2 V at 2.03–2.12 Å
O ×1 at 0.7267 0.2376 0.0132; neighbours 1 Sn at 1.94 Å, 1 Li at 1.98 Å, 2 V at 2.06–2.11 Å
Volume 143.5 Å³ per formula unit, formation energy -33.01 eV per formula unit


Relaxed crystal structure (±3 kJ/mol per atom)

V2P2O7
Space group P2_1/c (No. 14), 22 atoms in the conventional cell
Cell: a = 4.473 Å, b = 10.187 Å, c = 5.300 Å, β = 96.45 °
V ×4 at 0.4031 0.6567 0.0799
P ×4 at 0.8584 0.6111 0.6508
O ×2 at 0.0000 0.5000 0.5000
O ×4 at 0.3767 0.3251 0.5391
O ×4 at 0.2842 0.0458 0.6338
O ×4 at 0.8851 0.2017 0.7528
Volume 120.0 Å³ per formula unit, formation energy -2635 kJ/mol